## Reactions of PbO2 with oxides of the alkali metals (computed, machine-learned potential, ±0.15 eV)

element  reaction                  reaction energy per formula unit formed (eV)  change in volume (%)
Li       2 Li2O + PbO2 -> Li4PbO4  -0.92                                         10.8
Na       2 Na2O + PbO2 -> Na4PbO4  -1.96                                         12.5
K        2 K2O + PbO2 -> K4PbO4    -2.98                                         9.5
Rb       2 Rb2O + PbO2 -> Rb4PbO4  -3.20                                         7.3
Cs       2 Cs2O + PbO2 -> Cs4PbO4  -3.02                                         1.2